Li5V4P6O24 polymorphs (computed, ±30 kJ/mol)

a) Pc, 432.6 Å³ per formula unit, relative energy 0.0 kJ/mol
   Li: 4 O at 1.90–2.12 Å
   V: 6 O at 1.81–2.11 Å
   P: 4 O at 1.49–1.56 Å
   O: 1 P at 1.49–1.56 Å, 0 to 2 Li at 1.90–2.12 Å, 1 V at 1.81–2.11 Å

b) Pc, 436.7 Å³ per formula unit, relative energy 2.3 kJ/mol
   Li: 4 to 5 O at 1.90–2.40 Å
   V: 6 O at 1.81–2.09 Å
   P: 4 O at 1.50–1.56 Å
   O: 1 P at 1.50–1.56 Å, 0 to 2 Li at 1.90–2.40 Å, 1 V at 1.81–2.09 Å